Relaxed crystal structures (calculated, ±0.7 kcal/mol per atom)

### Nd6N3S4Br
Space group Pnma (No. 62), 56 atoms in the conventional cell
Cell: a = 11.291 Å, b = 3.970 Å, c = 26.932 Å
Nd ×4 at 0.8996 0.7500 0.9640
Nd ×4 at 0.5588 0.2500 0.9222
Nd ×4 at 0.2530 0.2500 0.4362
Nd ×4 at 0.8727 0.7500 0.2166
Nd ×4 at 0.9409 0.7500 0.6923
Nd ×4 at 0.2486 0.7500 0.6716
S ×4 at 0.1331 0.7500 0.2355
S ×4 at 0.6430 0.7500 0.0042
S ×4 at 0.2038 0.7500 0.1019
S ×4 at 0.6873 0.7500 0.1369
Br ×4 at 0.5396 0.7500 0.6378
N ×4 at 0.4355 0.2500 0.1257
N ×4 at 0.0987 0.7500 0.9860
N ×4 at 0.1162 0.7500 0.7380
Volume 301.8 Å³ per formula unit, formation energy −686 kcal/mol

### Li2CuAsO4
Space group P2_1/c (No. 14), 32 atoms in the conventional cell
Cell: a = 5.474 Å, b = 5.116 Å, c = 12.586 Å, β = 92.28 °
Li ×4 at 0.1585 0.6820 0.3783
Li ×4 at 0.6631 0.6871 0.2507
Cu ×4 at 0.6184 0.7613 0.4889
As ×4 at 0.8440 0.1916 0.3669
O ×4 at 0.1335 0.2969 0.3634
O ×4 at 0.8385 0.8602 0.3745
O ×4 at 0.7159 0.1865 0.9760
O ×4 at 0.6821 0.2933 0.2579
Volume 88.0 Å³ per formula unit, formation energy −327 kcal/mol

### Rb2LaNb2O8
Space group P4/mmm (No. 123), 13 atoms in the conventional cell
Cell: a = 3.853 Å, c = 14.138 Å
Rb ×2 at 0.0000 0.0000 0.6156
La ×1 at 0.0000 0.0000 0.0000
Nb ×2 at 0.5000 0.5000 0.8387
O ×1 at 0.5000 0.5000 0.5000
O ×2 at 0.5000 0.5000 0.7136
O ×1 at 0.5000 0.5000 0.0000
O ×4 at 0.5000 0.0000 0.8696
Volume 209.9 Å³ per formula unit, formation energy −817 kcal/mol